Crystal structures (calculated, ±0.05 eV/atom)

### Sr8MgZn4W4O24
Space group P1 (No. 1), 41 atoms in the conventional cell
Cell: a = 7.797 Å, b = 7.851 Å, c = 8.462 Å, α = 87.14 °, β = 89.23 °, γ = 89.66 °
Sr ×1 at 0.2534 0.4701 0.5117
Sr ×1 at 0.7498 0.5194 0.4949
Sr ×1 at 0.2543 0.4767 0.9785
Sr ×1 at 0.7561 0.5268 0.0138
Sr ×1 at 0.2589 0.9840 0.4835
Sr ×1 at 0.7519 0.0378 0.4980
Sr ×1 at 0.7725 0.0365 0.0934
Sr ×1 at 0.2405 0.9780 0.9479
Mg ×1 at 0.6865 0.9089 0.8308
Zn ×1 at 0.0094 0.7571 0.2745
Zn ×1 at 0.9917 0.2422 0.7392
Zn ×1 at 0.4976 0.2562 0.2317
Zn ×1 at 0.4750 0.7164 0.6975
W ×1 at 0.0166 0.2716 0.2622
W ×1 at 0.9950 0.7423 0.7262
W ×1 at 0.4959 0.7587 0.2368
W ×1 at 0.5056 0.2407 0.7637
O ×1 at 0.0360 0.2264 0.0465
O ×1 at 0.9105 0.8084 0.9413
O ×1 at 0.9879 0.0241 0.3006
O ×1 at 0.0297 0.9813 0.6862
O ×1 at 0.9781 0.2940 0.4889
O ×1 at 0.0520 0.7074 0.5014
O ×1 at 0.0317 0.5067 0.2127
O ×1 at 0.9601 0.5059 0.7764
O ×1 at 0.2527 0.2533 0.3035
O ×1 at 0.7443 0.7671 0.6618
O ×1 at 0.2610 0.7995 0.2031
O ×1 at 0.7528 0.1583 0.7979
O ×1 at 0.2387 0.7144 0.7843
O ×1 at 0.7634 0.2902 0.2470
O ×1 at 0.4786 0.2116 0.9931
O ×1 at 0.5470 0.8175 0.0188
O ×1 at 0.5266 0.9977 0.2919
O ×1 at 0.4709 0.9879 0.7230
O ×1 at 0.4811 0.5239 0.1989
O ×1 at 0.5381 0.4897 0.7936
O ×1 at 0.5363 0.2825 0.5448
O ×1 at 0.4578 0.7066 0.4612
O ×1 at 0.2512 0.2731 0.7532
O ×1 at 0.7445 0.7367 0.2645
Volume 517.3 Å³ per formula unit, formation energy -2.626 eV/atom

### Ba4Fe3Se6F4
Space group Pnma (No. 62), 68 atoms in the conventional cell
Cell: a = 12.896 Å, b = 19.012 Å, c = 6.314 Å
Ba ×8 at 0.2469 0.5740 0.2685
Ba ×8 at 0.0035 0.5742 0.7569
Fe ×4 at 0.2040 0.7500 0.6470
Fe ×4 at 0.1244 0.2500 0.5047
Fe ×4 at 0.0478 0.7500 0.1413
Se ×4 at 0.2248 0.7500 0.2682
Se ×4 at 0.0255 0.7500 0.7624
Se ×8 at 0.2722 0.8542 0.7840
Se ×8 at 0.9781 0.6458 0.2755
F ×8 at 0.1252 0.5007 0.5120
F ×8 at 0.3750 0.4979 0.5114
Volume 387.0 Å³ per formula unit, formation energy -2.205 eV/atom

### LiVHPO5
Space group P-1 (No. 2), 18 atoms in the conventional cell
Cell: a = 5.107 Å, b = 5.306 Å, c = 7.264 Å, α = 106.42 °, β = 109.38 °, γ = 97.27 °
Li ×2 at 0.7451 0.3947 0.8242
V ×1 at 0.0000 0.0000 0.0000
V ×1 at 0.0000 0.0000 0.5000
P ×2 at 0.6780 0.3637 0.2297
H ×2 at 0.3626 0.0642 0.3426
O ×2 at 0.8348 0.0444 0.7255
O ×2 at 0.7344 0.2118 0.3836
O ×2 at 0.3060 0.3379 0.6605
O ×2 at 0.3727 0.2513 0.0667
O ×2 at 0.8921 0.3424 0.1202
Volume 86.4 Å³ per formula unit, formation energy -2.417 eV/atom

---

Al2O3
Space group R-3c (No. 167), 30 atoms in the conventional cell
Cell: a = 4.743 Å, c = 12.944 Å
Al ×12 at 0.3333 0.6667 0.3147; neighbours 6 O at 1.85–1.96 Å
O ×18 at 0.3605 0.3333 0.0833; neighbours 4 Al at 1.85–1.96 Å
Volume 42.0 Å³ per formula unit, formation energy -3.493 eV/atom
Same arrangement of atoms: Y2O3, Pu2S3, Co2S3, Rh2S3

Cu3FeS8
Space group R-3 (No. 148), 36 atoms in the conventional cell
Cell: a = 7.984 Å, c = 9.906 Å
Fe ×3 at 0.0000 0.0000 0.0000; neighbours 6 S at 2.30 Å
Cu ×9 at 0.8333 0.6667 0.6667; neighbours 6 S at 2.39–2.45 Å
S ×18 at 0.1078 0.4122 0.7934; neighbours 1 S at 2.07 Å, 1 Fe at 2.30 Å, 2 Cu at 2.43–2.45 Å
S ×6 at 0.6667 0.3333 0.9348; neighbours 1 S at 2.01 Å, 3 Cu at 2.39 Å
Volume 182.3 Å³ per formula unit, formation energy -0.290 eV/atom
Same arrangement of atoms: Co3FeS8

LiSrNiF6
Space group C2/c (No. 15), 36 atoms in the conventional cell
Cell: a = 5.207 Å, b = 8.618 Å, c = 10.341 Å, β = 91.67 °
Sr ×4 at 0.5000 0.5000 0.5000; neighbours 6 F at 2.38–2.43 Å
Li ×4 at 0.5000 0.8211 0.7500; neighbours 6 F at 1.91–2.07 Å
Ni ×4 at 0.5000 0.1640 0.7500; neighbours 6 F at 1.80–1.97 Å
F ×8 at 0.3371 0.3079 0.6495; neighbours 1 Ni at 1.81 Å, 1 Li at 2.07 Å, 1 Sr at 2.43 Å
F ×8 at 0.8066 0.8204 0.1430; neighbours 1 Li at 1.91 Å, 1 Ni at 1.97 Å, 1 Sr at 2.38 Å
F ×8 at 0.3696 0.9890 0.1489; neighbours 1 Ni at 1.80 Å, 1 Li at 2.05 Å, 1 Sr at 2.43 Å
Volume 116.0 Å³ per formula unit, formation energy -2.936 eV/atom

SmV2Fe10
Space group Immm (No. 71), 26 atoms in the conventional cell
Cell: a = 4.723 Å, b = 8.497 Å, c = 8.549 Å
Sm ×2 at 0.5000 0.0000 0.0000; neighbours 18 Fe at 3.03–3.24 Å, 2 V at 3.07 Å, 2 Sm at 4.72 Å
V ×4 at 0.0000 0.5000 0.1412; neighbours 1 V at 2.41 Å, 12 Fe at 2.60–2.91 Å, 1 Sm at 3.07 Å
Fe ×4 at 0.0000 0.7761 0.0000; neighbours 8 Fe at 2.45–2.73 Å, 2 V at 2.64 Å, 2 Sm at 3.03 Å
Fe ×4 at 0.5000 0.5000 0.7290; neighbours 8 Fe at 2.44–2.73 Å, 2 V at 2.61 Å, 2 Sm at 3.07 Å
Fe ×8 at 0.2500 0.7500 0.7500; neighbours 8 Fe at 2.36–2.61 Å, 2 V at 2.60 Å, 2 Sm at 3.24 Å
Fe ×4 at 0.5000 0.3583 0.0000; neighbours 9 Fe at 2.41–2.62 Å, 4 V at 2.91 Å, 1 Sm at 3.04 Å
Volume 171.5 Å³ per formula unit, formation energy 0.005 eV/atom

MgNi4O9
Space group P1 (No. 1), 28 atoms in the conventional cell
Cell: a = 5.384 Å, b = 7.923 Å, c = 8.312 Å, α = 92.88 °, β = 90.17 °, γ = 90.00 °
Mg ×1 at 0.7483 0.7610 0.7252; neighbours 6 O at 2.01–2.35 Å
Mg ×1 at 0.2528 0.2610 0.2244; neighbours 6 O at 2.01–2.33 Å
Ni ×1 at 0.4148 0.6669 0.4579; neighbours 5 O at 1.93–2.06 Å
Ni ×1 at 0.6329 0.5276 0.1629; neighbours 5 O at 1.93–2.07 Å
Ni ×1 at 0.3673 0.0274 0.6624; neighbours 5 O at 1.93–2.07 Å
Ni ×1 at 0.5851 0.1671 0.9581; neighbours 5 O at 1.93–2.06 Å
Ni ×1 at 0.4967 0.8382 0.0357; neighbours 5 O at 1.84–2.01 Å
Ni ×1 at 0.4651 0.4750 0.8441; neighbours 5 O at 1.84–2.02 Å
Ni ×1 at 0.5033 0.3382 0.5359; neighbours 5 O at 1.83–2.01 Å
Ni ×1 at 0.5345 0.9749 0.3441; neighbours 5 O at 1.84–2.01 Å
O ×1 at 0.5318 0.7576 0.2424; neighbours 4 Ni at 1.87–2.06 Å
O ×1 at 0.4673 0.2576 0.7425; neighbours 4 Ni at 1.87–2.06 Å
O ×1 at 0.8435 0.1166 0.3733; neighbours 1 O at 1.29 Å, 1 Ni at 2.01 Å
O ×1 at 0.8387 0.2438 0.4761; neighbours 1 O at 1.29 Å, 1 Ni at 2.01 Å
O ×1 at 0.9067 0.2286 0.0557; neighbours 1 O at 1.35 Å, 1 Ni at 1.96 Å, 1 Mg at 2.33 Å
O ×1 at 0.9159 0.3699 0.1533; neighbours 1 O at 1.35 Å, 1 Ni at 1.97 Å, 1 Mg at 2.10 Å
O ×1 at 0.0842 0.8695 0.6521; neighbours 1 O at 1.35 Å, 1 Ni at 1.97 Å, 1 Mg at 2.11 Å
O ×1 at 0.0933 0.7284 0.5543; neighbours 1 O at 1.35 Å, 1 Ni at 1.96 Å, 1 Mg at 2.35 Å
O ×1 at 0.1612 0.7448 0.9739; neighbours 1 O at 1.29 Å, 1 Ni at 2.01 Å
O ×1 at 0.1557 0.6167 0.8719; neighbours 1 O at 1.29 Å, 1 Ni at 2.02 Å
O ×1 at 0.6510 0.6479 0.9473; neighbours 3 Ni at 1.84–2.07 Å, 1 Mg at 2.16 Å
O ×1 at 0.5629 0.9449 0.8495; neighbours 3 Ni at 1.84–2.01 Å, 1 Mg at 2.01 Å
O ×1 at 0.5645 0.5486 0.6445; neighbours 3 Ni at 1.87–2.02 Å, 1 Mg at 2.04 Å
O ×1 at 0.5743 0.8732 0.5363; neighbours 3 Ni at 1.84–1.93 Å, 1 Mg at 2.07 Å
O ×1 at 0.3490 0.1478 0.4467; neighbours 3 Ni at 1.84–2.07 Å, 1 Mg at 2.16 Å
O ×1 at 0.4356 0.0486 0.1441; neighbours 3 Ni at 1.87–2.02 Å, 1 Mg at 2.03 Å
O ×1 at 0.4382 0.4448 0.3494; neighbours 3 Ni at 1.83–2.01 Å, 1 Mg at 2.01 Å
O ×1 at 0.4255 0.3733 0.0361; neighbours 3 Ni at 1.84–1.93 Å, 1 Mg at 2.06 Å
Volume 177.0 Å³ per formula unit, formation energy -0.909 eV/atom

Er3Ni6Si2
Space group Im-3m (No. 229), 44 atoms in the conventional cell
Cell: a = 8.680 Å
Er ×12 at 0.5000 0.5000 0.2150; neighbours 8 Ni at 2.79–2.90 Å, 4 Si at 3.08 Å, 5 Er at 3.50–3.73 Å
Si ×8 at 0.2500 0.2500 0.7500; neighbours 6 Ni at 2.39 Å, 6 Er at 3.08 Å
Ni ×24 at 0.3311 0.3311 0.0000; neighbours 2 Si at 2.39 Å, 6 Ni at 2.51–2.93 Å, 4 Er at 2.79–2.90 Å
Volume 163.5 Å³ per formula unit, formation energy -0.669 eV/atom
Same arrangement of atoms: Y3Ni6Si2, Sm3Ni6Si2, Tm3Ni6Al2, Ho3Ni6Ga2

GdHoTl2
Space group Fm-3m (No. 225), 16 atoms in the conventional cell
Cell: a = 7.515 Å
Gd ×4 at 0.0000 0.0000 0.0000; neighbours 8 Tl at 3.25 Å, 6 Ho at 3.76 Å
Ho ×4 at 0.5000 0.5000 0.5000; neighbours 8 Tl at 3.25 Å, 6 Gd at 3.76 Å
Tl ×8 at 0.2500 0.7500 0.2500; neighbours 4 Ho at 3.25 Å, 4 Gd at 3.25 Å
Volume 106.1 Å³ per formula unit, formation energy -0.513 eV/atom
Same arrangement of atoms: CaAgHg2, PmYZn2, SmYTl2, MgPrHg2

Al8SiO14
Space group Pmc2_1 (No. 26), 46 atoms in the conventional cell
Cell: a = 2.931 Å, b = 7.650 Å, c = 22.899 Å
Al ×2 at 0.0000 0.2296 0.3276; neighbours 6 O at 1.83–2.18 Å
Al ×2 at 0.0000 0.2713 0.6691; neighbours 6 O at 1.89–1.91 Å
Al ×2 at 0.5000 0.5047 0.9136; neighbours 4 O at 1.73–1.96 Å
Al ×2 at 0.5000 0.0138 0.0879; neighbours 4 O at 1.73–1.85 Å
Al ×2 at 0.0000 0.2535 0.0023; neighbours 6 O at 1.85–2.00 Å
Al ×2 at 0.5000 0.5616 0.2828; neighbours 4 O at 1.68–1.85 Å
Al ×2 at 0.5000 0.9428 0.7145; neighbours 4 O at 1.72–1.79 Å
Al ×2 at 0.5000 0.6058 0.6169; neighbours 4 O at 1.73–1.79 Å
Si ×2 at 0.5000 0.8731 0.3839; neighbours 4 O at 1.59–1.69 Å
O ×2 at 0.5000 0.6789 0.3537; neighbours 1 Si at 1.64 Å, 2 Al at 1.85–1.96 Å
O ×2 at 0.5000 0.8219 0.6473; neighbours 3 Al at 1.79–1.85 Å
O ×2 at 0.0000 0.4465 0.2938; neighbours 3 Al at 1.73–1.83 Å
O ×2 at 0.0000 0.0604 0.7125; neighbours 3 Al at 1.72–1.89 Å
O ×2 at 0.0000 0.4515 0.9493; neighbours 3 Al at 1.73–1.94 Å
O ×2 at 0.0000 0.0494 0.0477; neighbours 3 Al at 1.75–1.87 Å
O ×2 at 0.5000 0.3427 0.7169; neighbours 3 Al at 1.68–1.91 Å
O ×2 at 0.5000 0.1542 0.2838; neighbours 3 Al at 1.75–1.87 Å
O ×2 at 0.0000 0.4957 0.6338; neighbours 3 Al at 1.73–1.90 Å
O ×2 at 0.0000 0.9693 0.3658; neighbours 2 Si at 1.69 Å, 1 Al at 2.18 Å
O ×2 at 0.5000 0.3380 0.0423; neighbours 3 Al at 1.76–1.85 Å
O ×2 at 0.5000 0.1572 0.9526; neighbours 1 Si at 1.59 Å, 2 Al at 2.00 Å
O ×2 at 0.5000 0.2952 0.3783; neighbours 3 Al at 1.73–1.94 Å
O ×2 at 0.5000 0.1852 0.6236; neighbours 3 Al at 1.73–1.91 Å
Volume 256.7 Å³ per formula unit, formation energy -3.340 eV/atom